## Crystal structure (computed, ±0.9 kcal/mol per atom)

SrU2As2O20
Space group P2/c (No. 13), 50 atoms in the conventional cell
Cell: a = 7.243 Å, b = 7.154 Å, c = 15.270 Å, β = 101.14 °
Sr ×2 at 0.5000 0.2222 0.7500; neighbours 8 O at 2.58–2.93 Å
U ×4 at 0.7785 0.2375 0.5618; neighbours 6 O at 1.79–2.34 Å
As ×4 at 0.2522 0.2519 0.5092; neighbours 4 O at 1.67–1.70 Å
O ×4 at 0.7435 0.2215 0.4429; neighbours 1 U at 1.79 Å
O ×4 at 0.7991 0.2458 0.6826; neighbours 1 U at 1.82 Å, 1 Sr at 2.58 Å
O ×4 at 0.4642 0.2356 0.5789; neighbours 1 As at 1.70 Å, 1 U at 2.34 Å, 1 Sr at 2.58 Å
O ×4 at 0.0961 0.2454 0.5777; neighbours 1 As at 1.68 Å, 1 U at 2.27 Å
O ×4 at 0.2247 0.0754 0.4360; neighbours 1 As at 1.67 Å, 1 U at 2.24 Å
O ×4 at 0.2373 0.4521 0.4524; neighbours 1 As at 1.67 Å, 1 U at 2.23 Å
O ×4 at 0.4347 0.5936 0.8195; neighbours 1 O at 1.20 Å, 1 Sr at 2.93 Å
O ×4 at 0.5865 0.7598 0.6868; neighbours 1 O at 1.20 Å
O ×4 at 0.1968 0.0030 0.6902; neighbours 1 Sr at 2.71 Å
O ×4 at 0.0416 0.6127 0.7196; neighbours 1 O at 1.20 Å
Volume 388.1 Å³ per formula unit, formation energy −896 kcal/mol

## Crystal structure (±1.2 kcal/mol per atom)

### La4Cu5As8
Space group Amm2 (No. 38), 34 atoms in the conventional cell
Cell: a = 5.770 Å, b = 5.770 Å, c = 20.135 Å
La ×2 at 0.5000 0.5000 0.8791
La ×2 at 0.0000 0.0000 0.8788
La ×2 at 0.0000 0.5000 0.6220
La ×2 at 0.5000 0.0000 0.6221
Cu ×8 at 0.7457 0.7449 0.7502
Cu ×2 at 0.0000 0.0000 0.5583
As ×2 at 0.5000 0.5000 0.6751
As ×2 at 0.0000 0.0000 0.6799
As ×2 at 0.0000 0.5000 0.8239
As ×2 at 0.5000 0.0000 0.8231
As ×8 at 0.2709 0.7712 0.9992
Volume 335.2 Å³ per formula unit, formation energy −374 kcal/mol